Crystal structures of Li3FeSi6O15 (computed, from a machine-learned potential, ±4 kcal/mol)

A) P6/mcc, 305.0 Å³ per formula unit, energy above the lowest 13.4 kcal/mol; a = 9.878 Å, c = 14.439 Å
   Li: 0 to 4 O at 1.92–2.08 Å
   Fe: 6 O at 1.98 Å
   Si: 4 O at 1.57–1.65 Å
   O: 1 to 2 Si at 1.57–1.65 Å, 0 to 1 Li at 1.92–2.08 Å, 0 to 1 Fe at 1.98 Å
B) P2_1/c, 297.0 Å³ per formula unit, energy above the lowest 0.0 kcal/mol; a = 10.890 Å, b = 9.851 Å, c = 14.386 Å, β = 129.7 °
   Li: 4 O at 1.88–2.27 Å
   Fe: 6 O at 1.96–2.02 Å
   Si: 4 O at 1.57–1.66 Å
   O: 1 to 2 Si at 1.57–1.66 Å, 0 to 2 Li at 1.88–2.27 Å, 0 to 1 Fe at 1.96–2.02 Å
C) Pnma, 282.1 Å³ per formula unit, energy above the lowest 4.7 kcal/mol; a = 14.740 Å, b = 7.879 Å, c = 9.717 Å
   Li: 5 to 6 O at 1.96–2.49 Å
   Fe: 6 O at 1.94–2.11 Å
   Si: 4 O at 1.57–1.67 Å
   O: 1 to 2 Si at 1.57–1.67 Å, 0 to 1 Fe at 1.94–2.11 Å, 0 to 2 Li at 1.96–2.49 Å

Crystal structures of Li2Fe2Si3O10 (±7 meV/atom)

1) P1, 207.2 Å³ per formula unit, relative energy 0 meV/atom; a = 5.289 Å, b = 5.413 Å, c = 16.625 Å, α = 85.9 °, β = 88.9 °, γ = 60.8 °
   Li: 4 O at 1.86–2.27 Å
   Fe: 5 O at 1.83–2.39 Å
   Si: 4 O at 1.59–1.66 Å
   O: 1 to 2 Si at 1.59–1.66 Å, 0 to 2 Fe at 1.83–2.39 Å, 0 to 1 Li at 1.86–2.27 Å
2) Fdd2, 265.5 Å³ per formula unit, relative energy 35 meV/atom; a = 16.562 Å, b = 19.169 Å, c = 6.690 Å
   Li: 3 O at 1.88–1.95 Å
   Fe: 4 O at 1.81–1.90 Å
   Si: 4 O at 1.61 Å
   O: 1 to 2 Si at 1.61 Å, 0 to 1 Fe at 1.81–1.90 Å, 0 to 1 Li at 1.88–1.95 Å

Relaxed crystal structures (±0.03 eV/atom)

Li4Fe3Si3O12
Space group C2 (No. 5), 44 atoms in the conventional cell
Cell: a = 9.754 Å, b = 4.280 Å, c = 12.218 Å, β = 109.18 °
Li ×4 at 0.8333 0.8306 0.0868; neighbours 4 O at 1.89–2.02 Å
Li ×4 at 0.8381 0.8340 0.5820; neighbours 4 O at 1.89–1.95 Å
Fe ×2 at 0.0000 0.3385 0.5000; neighbours 4 O at 1.97–2.01 Å
Fe ×4 at 0.6598 0.3296 0.1721; neighbours 4 O at 1.85–1.97 Å
Si ×4 at 0.8303 0.8332 0.3333; neighbours 4 O at 1.61–1.65 Å
Si ×2 at 0.5000 0.8352 0.0000; neighbours 4 O at 1.63–1.65 Å
O ×4 at 0.6872 0.5435 0.7838; neighbours 1 Si at 1.65 Å, 1 Fe at 1.87 Å, 1 Li at 1.89 Å
O ×4 at 0.9788 0.6362 0.3722; neighbours 1 Si at 1.61 Å, 1 Li at 1.89 Å, 1 Fe at 1.97 Å
O ×4 at 0.6445 0.6073 0.0398; neighbours 1 Si at 1.65 Å, 1 Fe at 1.97 Å, 2 Li at 1.99–2.02 Å
O ×4 at 0.8256 0.0578 0.4396; neighbours 1 Si at 1.63 Å, 2 Li at 1.93–1.95 Å, 1 Fe at 2.01 Å
O ×4 at 0.6900 0.5937 0.2976; neighbours 1 Si at 1.65 Å, 1 Fe at 1.85 Å, 1 Li at 1.93 Å
O ×4 at 0.5034 0.0639 0.8943; neighbours 1 Si at 1.63 Å, 1 Fe at 1.91 Å, 1 Li at 1.91 Å
Volume 240.9 Å³ per formula unit, formation energy −2.415 eV/atom

MnZr6Cl14
Space group Cmce (No. 64), 84 atoms in the conventional cell
Cell: a = 14.398 Å, b = 12.631 Å, c = 11.754 Å
Zr ×16 at 0.3761 0.5774 0.6203; neighbours 5 Cl at 2.53–2.63 Å
Zr ×8 at 0.0000 0.3491 0.8877; neighbours 5 Cl at 2.55–2.81 Å
Mn ×4 at 0.0000 0.0000 0.5000
Cl ×16 at 0.8760 0.4173 0.7506; neighbours 2 Zr at 2.53–2.55 Å
Cl ×16 at 0.8765 0.2465 0.5053; neighbours 2 Zr at 2.53–2.55 Å
Cl ×8 at 0.2500 0.6662 0.7500; neighbours 2 Zr at 2.62 Å
Cl ×8 at 0.2473 0.5000 0.5000; neighbours 2 Zr at 2.53 Å
Cl ×8 at 0.0000 0.1619 0.7579; neighbours 3 Zr at 2.63–2.81 Å
Volume 534.4 Å³ per formula unit, formation energy −1.856 eV/atom

Relaxed crystal structure (±0.03 eV per atom)

### FeSiO4
Space group Pnma (No. 62), 24 atoms in the conventional cell
Cell: a = 9.962 Å, b = 5.921 Å, c = 5.404 Å
Fe ×4 at 0.1012 0.7500 0.1965
Si ×4 at 0.9309 0.7500 0.7061
O ×4 at 0.9677 0.7500 0.4128
O ×4 at 0.0654 0.7500 0.8707
O ×8 at 0.8386 0.5287 0.7659
Volume 79.7 Å³ per formula unit, formation energy -11.59 eV per formula unit

E2FeSi2 in C2/m (No. 12): E = Tb, Dy, Ho, Er and Tm (±0.05 eV/atom)

compound,a (Å),b (Å),c (Å),β (°),volume per formula unit (Å³),E–Si distance (Å),energy of formation (eV/atom)
Tb2FeSi2,10.532,4.126,10.003,119.2,94.9,2.87,-0.718
Dy2FeSi2,10.451,4.116,9.940,119.1,93.4,2.85,-0.731
Ho2FeSi2,10.391,4.105,9.887,119.0,92.2,2.84,-0.742
Er2FeSi2,10.339,4.091,9.838,118.9,91.1,2.83,-0.752
Tm2FeSi2,10.293,4.083,9.792,118.8,90.2,2.82,-0.746

Crystal structures of Li3FeSi2O7 (±2 kcal/mol)

1) P6_3, 133.4 Å³ per formula unit, relative energy 0.0 kcal/mol
   Li: 3 to 6 O at 1.85–2.28 Å
   Fe: 6 O at 1.99–2.12 Å
   Si: 4 O at 1.61–1.66 Å
   O: 1 to 2 Si at 1.61–1.66 Å, 1 to 2 Li at 1.85–2.28 Å, 0 to 1 Fe at 1.99–2.12 Å

2) Pnma, 133.2 Å³ per formula unit, relative energy 9.1 kcal/mol
   Li: 3 to 5 O at 1.93–2.19 Å
   Fe: 6 O at 1.93–2.11 Å
   Si: 4 O at 1.60–1.66 Å
   O: 1 to 2 Si at 1.60–1.66 Å, 0 to 1 Fe at 1.93–2.11 Å, 1 to 2 Li at 1.93–2.19 Å

Relaxed crystal structure (±0.7 kcal/mol per atom)

### LiFe2Si2O8
Space group P2 (No. 3), 78 atoms in the conventional cell
Cell: a = 10.525 Å, b = 11.257 Å, c = 10.550 Å, β = 118.70 °
Li ×1 at 0.5000 0.0207 0.0000; neighbours 4 O at 1.93–1.97 Å
Li ×1 at 0.0000 0.5116 0.5000; neighbours 4 O at 1.99–2.02 Å
Li ×1 at 0.5000 0.3207 0.5000; neighbours 4 O at 2.02–2.04 Å
Li ×1 at 0.5000 0.7026 0.5000; neighbours 4 O at 1.99–2.02 Å
Li ×1 at 0.0000 0.9872 0.0000; neighbours 4 O at 1.96 Å
Li ×1 at 0.0000 0.3547 0.0000; neighbours 4 O at 1.95–1.97 Å
Fe ×2 at 0.2602 0.3368 0.7463; neighbours 4 O at 1.74–1.84 Å
Fe ×2 at 0.2239 0.9934 0.4964; neighbours 4 O at 1.77–1.80 Å
Fe ×2 at 0.4786 0.6707 0.7463; neighbours 4 O at 1.81–1.88 Å
Fe ×2 at 0.2412 0.3252 0.2566; neighbours 4 O at 1.84 Å
Fe ×2 at 0.7398 0.0071 0.9796; neighbours 4 O at 1.84 Å
Fe ×2 at 0.9970 0.6638 0.2265; neighbours 4 O at 1.75–1.83 Å
Si ×2 at 0.2372 0.8436 0.7686; neighbours 4 O at 1.59–1.64 Å
Si ×2 at 0.2516 0.5097 0.4948; neighbours 4 O at 1.60–1.65 Å
Si ×2 at 0.4950 0.1588 0.7228; neighbours 4 O at 1.61 Å
Si ×2 at 0.2502 0.8244 0.2550; neighbours 4 O at 1.60–1.66 Å
Si ×2 at 0.7293 0.4901 0.9861; neighbours 4 O at 1.59–1.64 Å
Si ×2 at 0.9825 0.1693 0.2331; neighbours 4 O at 1.61–1.64 Å
O ×2 at 0.0909 0.5616 0.3782; neighbours 1 Si at 1.65 Å, 1 Fe at 1.83 Å, 1 Li at 2.02 Å
O ×2 at 0.2044 0.4578 0.6123; neighbours 1 Si at 1.65 Å, 1 Fe at 1.84 Å, 1 Li at 1.99 Å
O ×2 at 0.1799 0.9219 0.6197; neighbours 1 Si at 1.64 Å, 1 Fe at 1.77 Å
O ×2 at 0.1044 0.1049 0.3769; neighbours 1 Si at 1.61 Å, 1 Fe at 1.80 Å
O ×2 at 0.0515 0.2780 0.1864; neighbours 1 Si at 1.62 Å, 1 Fe at 1.84 Å, 1 Li at 1.97 Å
O ×2 at 0.3415 0.7371 0.7810; neighbours 1 Si at 1.59 Å, 1 Fe at 1.81 Å
O ×2 at 0.3982 0.2712 0.7218; neighbours 1 Si at 1.62 Å, 1 Fe at 1.76 Å
O ×2 at 0.1363 0.7110 0.1932; neighbours 1 Si at 1.66 Å, 1 Fe at 1.75 Å
O ×2 at 0.3100 0.4068 0.4287; neighbours 1 Si at 1.62 Å, 1 Fe at 1.84 Å, 1 Li at 2.02 Å
O ×2 at 0.3755 0.6096 0.5579; neighbours 1 Si at 1.60 Å, 1 Fe at 1.88 Å, 1 Li at 1.99 Å
O ×2 at 0.3952 0.0625 0.6031; neighbours 1 Si at 1.61 Å, 1 Fe at 1.78 Å
O ×2 at 0.2443 0.8733 0.3949; neighbours 1 Si at 1.60 Å, 1 Fe at 1.80 Å
O ×2 at 0.0861 0.0801 0.9037; neighbours 1 Si at 1.62 Å, 1 Fe at 1.84 Å, 1 Li at 1.96 Å
O ×2 at 0.6775 0.9303 0.0934; neighbours 1 Si at 1.62 Å, 1 Fe at 1.84 Å, 1 Li at 1.93 Å
O ×2 at 0.5741 0.0980 0.8811; neighbours 1 Si at 1.62 Å, 1 Fe at 1.85 Å, 1 Li at 1.97 Å
O ×2 at 0.1937 0.9208 0.1258; neighbours 1 Si at 1.62 Å, 1 Fe at 1.85 Å, 1 Li at 1.97 Å
O ×2 at 0.5850 0.5553 0.8739; neighbours 1 Si at 1.59 Å, 1 Fe at 1.82 Å
O ×2 at 0.2004 0.4099 0.0914; neighbours 1 Si at 1.62 Å, 1 Fe at 1.85 Å, 1 Li at 1.95 Å
O ×2 at 0.6906 0.4024 0.0869; neighbours 1 Si at 1.64 Å, 1 Fe at 1.74 Å
O ×2 at 0.1456 0.5804 0.9065; neighbours 1 Si at 1.62 Å, 1 Fe at 1.76 Å
O ×2 at 0.6091 0.2159 0.6782; neighbours 1 Si at 1.62 Å, 1 Fe at 1.85 Å, 1 Li at 2.04 Å
O ×2 at 0.4088 0.7733 0.2998; neighbours 1 Si at 1.61 Å, 1 Fe at 1.88 Å, 1 Li at 2.02 Å
O ×2 at 0.8600 0.2189 0.2736; neighbours 1 Si at 1.64 Å, 1 Fe at 1.78 Å
O ×2 at 0.0842 0.7987 0.7576; neighbours 1 Si at 1.64 Å, 1 Fe at 1.79 Å
Volume 182.7 Å³ per formula unit, formation energy -664 kcal/mol

Crystal structures of Li4FeSi2O7 (±9 kJ/mol)

A) C2, 139.7 Å³ per formula unit, relative energy 12.2 kJ/mol
   Li: 4 O at 1.90–2.14 Å
   Fe: 4 O at 1.99 Å
   Si: 4 O at 1.60–1.70 Å
   O: 1 to 2 Si at 1.60–1.70 Å, 2 to 3 Li at 1.90–2.14 Å, 0 to 1 Fe at 1.99 Å
B) Cc, 140.4 Å³ per formula unit, relative energy 0.0 kJ/mol
   Li: 4 O at 1.89–2.14 Å
   Fe: 4 O at 1.98–2.00 Å
   Si: 4 O at 1.60–1.71 Å
   O: 1 to 2 Si at 1.60–1.71 Å, 2 to 3 Li at 1.89–2.14 Å, 0 to 1 Fe at 1.98–2.00 Å

Crystal structures of FeSiO4 (±7 meV/atom)

a) P2_1/c, 80.5 Å³ per formula unit, relative energy 2 meV/atom; a = 6.720 Å, b = 5.303 Å, c = 10.682 Å, β = 122.2 °
   Fe (0.203, 0.311, 0.453): 4 O at 1.76–1.79 Å
   Si (0.710, 0.303, 0.176): 4 O at 1.61–1.63 Å
   O (0.448, 0.223, 0.137): 1 Si at 1.63 Å, 1 Fe at 1.77 Å
   O (0.105, 0.762, 0.146): 1 Si at 1.63 Å, 1 Fe at 1.77 Å
   O (0.785, 0.360, 0.581): 1 Si at 1.61 Å, 1 Fe at 1.79 Å
   O (0.289, 0.400, 0.862): 1 Si at 1.63 Å, 1 Fe at 1.76 Å
b) Pmn2_1, 79.6 Å³ per formula unit, relative energy 19 meV/atom; a = 5.983 Å, b = 5.031 Å, c = 5.289 Å
   Fe (0.500, 0.712, 0.477): 4 O at 1.76–1.80 Å
   Si (0.000, 0.641, 0.476): 4 O at 1.61–1.63 Å
   O (0.222, 0.822, 0.425): 1 Si at 1.63 Å, 1 Fe at 1.78 Å
   O (0.000, 0.374, 0.308): 1 Si at 1.61 Å, 1 Fe at 1.80 Å
   O (0.500, 0.434, 0.276): 1 Si at 1.63 Å, 1 Fe at 1.76 Å
c) Pnma, 79.7 Å³ per formula unit, relative energy 0 meV/atom; a = 9.962 Å, b = 5.921 Å, c = 5.404 Å
   Fe (0.101, 0.750, 0.197): 4 O at 1.77–1.80 Å
   Si (0.931, 0.750, 0.706): 4 O at 1.61–1.63 Å
   O (0.968, 0.750, 0.413): 1 Si at 1.63 Å, 1 Fe at 1.77 Å
   O (0.065, 0.750, 0.871): 1 Si at 1.61 Å, 1 Fe at 1.80 Å
   O (0.839, 0.529, 0.766): 1 Si at 1.63 Å, 1 Fe at 1.77 Å
d) R-3c, 61.2 Å³ per formula unit, relative energy 183 meV/atom; a = 15.990 Å, c = 9.944 Å
   Fe (0.723, 0.057, 0.917): 8 O at 2.06–2.20 Å
   Fe (0.140, 0.140, 0.750): 8 O at 2.06–2.37 Å
   Si (0.838, 0.292, 0.924): 4 O at 1.61–1.67 Å
   O (0.153, 0.446, 0.737): 1 Si at 1.61 Å, 2 Fe at 2.11–2.14 Å
   O (0.927, 0.451, 0.662): 1 Si at 1.61 Å, 2 Fe at 2.06 Å
   O (0.044, 0.401, 0.540): 1 Si at 1.67 Å, 2 Fe at 2.18–2.20 Å
   O (0.676, 0.234, 0.687): 1 Si at 1.66 Å, 2 Fe at 2.16–2.37 Å

Crystal structures of Fe3Si2O8

a) P1, 181.7 Å³ per formula unit, relative energy 83 meV/atom; a = 5.063 Å, b = 8.459 Å, c = 13.565 Å, α = 105.4 °, β = 100.4 °, γ = 94.9 °
   Fe: 4 to 5 O at 1.79–2.53 Å
   Si: 4 O at 1.59–1.67 Å
   O: 1 Si at 1.59–1.67 Å, 1 to 2 Fe at 1.79–2.53 Å
b) P2_1/c, 140.0 Å³ per formula unit, relative energy 0 meV/atom; a = 5.766 Å, b = 4.792 Å, c = 10.139 Å, β = 91.4 °
   Fe: 6 O at 1.95–2.18 Å
   Si: 4 O at 1.61–1.67 Å
   O: 1 Si at 1.61–1.67 Å, 2 to 3 Fe at 1.95–2.18 Å